# Crystal structures (calculated, machine-learned potential, ±0.7 kcal/mol per atom)

Mg3V2O7
Space group Cmc2_1 (No. 36), 48 atoms in the conventional cell
Cell: a = 17.212 Å, b = 5.075 Å, c = 5.308 Å
Mg ×4 at 0.0000 0.2408 0.6910; neighbours 6 O at 2.05–2.48 Å
Mg ×8 at 0.3092 0.7467 0.8228; neighbours 6 O at 2.01–2.25 Å
V ×8 at 0.3945 0.7465 0.2546; neighbours 6 O at 1.83–1.99 Å
O ×4 at 0.5000 0.1308 0.7982; neighbours 2 V at 1.93 Å, 2 Mg at 2.06–2.18 Å
O ×8 at 0.2952 0.3701 0.7011; neighbours 1 V at 1.83 Å, 3 Mg at 2.01–2.11 Å
O ×8 at 0.3680 0.0605 0.0536; neighbours 2 V at 1.92–1.97 Å, 2 Mg at 2.01–2.25 Å
O ×8 at 0.4221 0.5687 0.9332; neighbours 2 V at 1.92–1.99 Å, 3 Mg at 2.05–2.48 Å
Volume 115.9 Å³ per formula unit, formation energy -764 kcal/mol

MgV2O4
Space group Cm (No. 8), 84 atoms in the conventional cell
Cell: a = 10.291 Å, b = 5.914 Å, c = 14.524 Å, β = 90.19 °
Mg ×2 at 0.6646 0.0000 0.9585; neighbours 4 O at 1.96–1.98 Å
Mg ×2 at 0.8346 0.5000 0.6670; neighbours 6 O at 2.06–2.08 Å
Mg ×2 at 0.6677 0.5000 0.8327; neighbours 6 O at 2.05–2.07 Å
Mg ×2 at 0.6679 0.0000 0.3332; neighbours 6 O at 2.06–2.08 Å
Mg ×2 at 0.5015 0.0000 0.5003; neighbours 6 O at 2.06 Å
Mg ×2 at 0.8337 0.0000 0.1673; neighbours 6 O at 2.04–2.08 Å
V ×4 at 0.9181 0.2470 0.8336; neighbours 6 O at 1.98–2.05 Å
V ×2 at 0.9984 0.0000 0.6229; neighbours 4 O at 1.90–1.93 Å
V ×2 at 0.5024 0.5000 0.9969; neighbours 6 O at 1.96–2.08 Å
V ×4 at 0.7516 0.7504 0.5002; neighbours 6 O at 1.99–2.04 Å
V ×2 at 0.8325 0.5000 0.2912; neighbours 4 O at 1.89–1.91 Å
V ×4 at 0.5863 0.2489 0.1663; neighbours 6 O at 1.98–2.06 Å
V ×2 at 0.6709 0.0000 0.7106; neighbours 4 O at 1.89–1.93 Å
V ×2 at 0.5050 0.5000 0.3762; neighbours 4 O at 1.89–1.94 Å
V ×2 at 0.8382 0.5000 0.0408; neighbours 4 O at 1.88–1.92 Å
O ×4 at 0.5730 0.7310 0.9142; neighbours 2 Mg at 1.96–2.06 Å, 2 V at 1.96–1.98 Å
O ×2 at 0.9995 0.0000 0.7540; neighbours 3 V at 1.90–2.04 Å, 1 Mg at 2.07 Å
O ×2 at 0.8448 0.0000 0.9122; neighbours 1 Mg at 1.98 Å, 3 V at 2.00–2.03 Å
O ×4 at 0.9096 0.7400 0.5792; neighbours 2 V at 1.90–1.99 Å, 2 Mg at 2.06 Å
O ×2 at 0.9946 0.5000 0.7553; neighbours 3 V at 1.93–2.04 Å, 1 Mg at 2.08 Å
O ×2 at 0.8321 0.5000 0.4230; neighbours 3 V at 1.91–2.04 Å, 1 Mg at 2.07 Å
O ×4 at 0.7593 0.7406 0.7544; neighbours 2 V at 1.89–2.00 Å, 2 Mg at 2.05 Å
O ×2 at 0.8365 0.5000 0.9110; neighbours 3 V at 1.88–2.05 Å, 1 Mg at 2.07 Å
O ×2 at 0.6750 0.5000 0.5794; neighbours 3 V at 1.93–2.04 Å, 1 Mg at 2.07 Å
O ×4 at 0.7438 0.2416 0.2463; neighbours 2 V at 1.89–1.99 Å, 2 Mg at 2.05 Å
O ×2 at 0.8286 0.0000 0.4201; neighbours 3 V at 1.93–2.04 Å, 1 Mg at 2.08 Å
O ×4 at 0.5931 0.2406 0.4207; neighbours 2 V at 1.89–2.00 Å, 2 Mg at 2.06 Å
O ×2 at 0.6639 0.0000 0.0940; neighbours 2 Mg at 1.97–2.04 Å, 2 V at 1.98 Å
O ×2 at 0.6708 0.0000 0.5778; neighbours 3 V at 1.93–2.04 Å, 1 Mg at 2.07 Å
O ×2 at 0.5071 0.0000 0.2464; neighbours 3 V at 1.91–2.05 Å, 1 Mg at 2.08 Å
O ×2 at 0.6622 0.5000 0.0845; neighbours 4 V at 1.92–2.08 Å
O ×4 at 0.9270 0.2352 0.0844; neighbours 3 V at 1.92–2.04 Å, 1 Mg at 2.08 Å
O ×2 at 0.5050 0.5000 0.2427; neighbours 3 V at 1.94–2.03 Å, 1 Mg at 2.07 Å
Volume 73.7 Å³ per formula unit, formation energy -432 kcal/mol

Mg2V3O8
Space group C2/m (No. 12), 26 atoms in the conventional cell
Cell: a = 10.520 Å, b = 5.742 Å, c = 4.760 Å, β = 112.16 °
Mg ×4 at 0.7669 0.5000 0.3376; neighbours 6 O at 2.04–2.17 Å
V ×2 at 0.0000 0.0000 0.5000; neighbours 6 O at 1.82–1.99 Å
V ×4 at 0.5000 0.7898 0.0000; neighbours 6 O at 1.85–2.14 Å, 1 V at 2.41 Å
O ×4 at 0.6133 0.0000 0.9148; neighbours 2 V at 1.85 Å, 1 Mg at 2.04 Å
O ×4 at 0.6041 0.5000 0.9036; neighbours 3 V at 1.82–2.14 Å, 1 Mg at 2.13 Å
O ×8 at 0.8845 0.7686 0.6043; neighbours 2 V at 1.85–1.99 Å, 2 Mg at 2.08–2.17 Å
Volume 133.1 Å³ per formula unit, formation energy -806 kcal/mol

MgV4O8
Space group C2/m (No. 12), 26 atoms in the conventional cell
Cell: a = 12.282 Å, b = 3.680 Å, c = 6.463 Å, β = 108.07 °
Mg ×2 at 0.5000 0.5000 0.5000; neighbours 4 O at 2.26 Å
V ×4 at 0.6997 0.0000 0.7873; neighbours 6 O at 1.75–2.21 Å
V ×4 at 0.6021 0.0000 0.1879; neighbours 6 O at 1.90–2.12 Å
O ×4 at 0.6086 0.0000 0.5178; neighbours 2 V at 1.75–2.11 Å, 2 Mg at 2.26 Å
O ×4 at 0.7669 0.0000 0.1473; neighbours 4 V at 1.90–2.21 Å
O ×4 at 0.5591 0.0000 0.8698; neighbours 3 V at 1.90–1.96 Å
O ×4 at 0.8522 0.0000 0.7617; neighbours 3 V at 1.92 Å
Volume 138.9 Å³ per formula unit, formation energy -745 kcal/mol